## Crystal structure (computed, from a machine-learned potential, ±0.03 eV/atom)

BaTi2O5
Space group Pnma (No. 62), 32 atoms in the conventional cell
Cell: a = 10.202 Å, b = 3.912 Å, c = 10.879 Å
Ba ×4 at 0.0518 0.7500 0.8222
Ti ×4 at 0.2348 0.2500 0.6030
Ti ×4 at 0.8533 0.2500 0.5914
O ×4 at 0.2339 0.2500 0.7806
O ×4 at 0.3250 0.7500 0.9310
O ×4 at 0.3004 0.2500 0.0841
O ×4 at 0.5118 0.2500 0.8515
O ×4 at 0.5973 0.7500 0.4239
Volume 108.5 Å³ per formula unit, formation energy -3.392 eV/atom